Crystal structures (calculated, from a machine-learned potential, ±0.05 eV per atom)

### RhSb3
Space group Im-3 (No. 204), 32 atoms in the conventional cell
Cell: a = 9.215 Å
Sb ×24 at 0.8400 0.5000 0.3457; neighbours 2 Rh at 2.60 Å, 2 Sb at 2.84–2.95 Å
Rh ×8 at 0.7500 0.7500 0.2500; neighbours 6 Sb at 2.60 Å
Volume 97.8 Å³ per formula unit, formation energy -1.81 eV per formula unit
Same arrangement of atoms: RhAs3, RhP3, IrAs3, FeSb3

---

### NiTi3Sn2P6O24
Space group R3 (No. 146), 108 atoms in the conventional cell
Cell: a = 8.263 Å, c = 23.096 Å
Ti ×3 at 0.3333 0.6667 0.8136; neighbours 6 O at 1.88–1.98 Å
Ti ×3 at 0.6667 0.3333 0.6873; neighbours 6 O at 1.91 Å
Ti ×3 at 0.6667 0.3333 0.9884; neighbours 6 O at 1.83–2.10 Å
Ni ×3 at 0.0000 0.0000 0.8436; neighbours 6 O at 1.98–2.16 Å
Sn ×3 at 0.0000 0.0000 0.9750; neighbours 3 O at 2.17 Å
Sn ×3 at 0.6667 0.3333 0.8488; neighbours 3 O at 2.25 Å
P ×9 at 0.7133 0.7096 0.7522; neighbours 4 O at 1.50–1.57 Å
P ×9 at 0.0468 0.6618 0.9165; neighbours 4 O at 1.51–1.56 Å
O ×9 at 0.5192 0.8616 0.9728; neighbours 1 P at 1.51 Å, 1 Ti at 1.92 Å
O ×9 at 0.5466 0.7338 0.7678; neighbours 1 P at 1.53 Å, 1 Ti at 1.88 Å
O ×9 at 0.8540 0.7641 0.7998; neighbours 1 P at 1.50 Å, 1 Ni at 1.98 Å
O ×9 at 0.6387 0.5053 0.7356; neighbours 1 P at 1.53 Å, 1 Ti at 1.91 Å
O ×9 at 0.1164 0.6038 0.8643; neighbours 1 P at 1.51 Å, 1 Ti at 1.98 Å
O ×9 at 0.0690 0.8573 0.9090; neighbours 1 P at 1.54 Å, 1 Ni at 2.16 Å, 1 Sn at 2.17 Å
O ×9 at 0.8351 0.5169 0.9229; neighbours 1 P at 1.56 Å, 1 Ti at 2.10 Å, 1 Sn at 2.25 Å
O ×9 at 0.0318 0.2048 0.6956; neighbours 1 P at 1.57 Å, 1 Ti at 1.83 Å
Volume 455.3 Å³ per formula unit, formation energy -92.24 eV per formula unit

---

### NdFe10Mo2N
Space group Immm (No. 71), 28 atoms in the conventional cell
Cell: a = 4.849 Å, b = 8.629 Å, c = 8.691 Å
Nd ×2 at 0.5000 0.0000 0.5000; neighbours 2 N at 2.42 Å, 18 Fe at 3.09–3.29 Å, 2 Mo at 3.12 Å
Fe ×4 at 0.5000 0.5000 0.2207; neighbours 1 N at 1.92 Å, 8 Fe at 2.49–2.72 Å, 2 Mo at 2.70 Å, 2 Nd at 3.09 Å
Fe ×4 at 0.0000 0.7768 0.5000; neighbours 1 N at 1.93 Å, 8 Fe at 2.50–2.72 Å, 2 Mo at 2.70 Å, 2 Nd at 3.10 Å
Fe ×8 at 0.2500 0.7500 0.2500; neighbours 8 Fe at 2.42–2.65 Å, 2 Mo at 2.67 Å, 2 Nd at 3.29 Å
Fe ×4 at 0.0000 0.5000 0.6395; neighbours 9 Fe at 2.42–2.71 Å, 4 Mo at 2.96 Å, 1 Nd at 3.13 Å
Mo ×4 at 0.5000 0.3618 0.5000; neighbours 1 Mo at 2.39 Å, 12 Fe at 2.67–2.96 Å, 1 Nd at 3.12 Å
N ×2 at 0.0000 0.0000 0.5000; neighbours 4 Fe at 1.92 Å, 2 Nd at 2.42 Å
Volume 181.8 Å³ per formula unit, formation energy -0.88 eV per formula unit

---

### Li3Bi2P3O12
Space group C2 (No. 5), 80 atoms in the conventional cell
Cell: a = 8.351 Å, b = 5.390 Å, c = 21.228 Å, β = 90.66 °
Li ×4 at 0.9760 0.0231 0.6530; neighbours 5 O at 1.97–2.29 Å
Li ×4 at 0.3467 0.0750 0.4065; neighbours 5 O at 1.92–2.20 Å
Li ×4 at 0.2789 0.8776 0.6956; neighbours 4 O at 1.89–2.08 Å
Bi ×2 at 0.5000 0.4882 0.0000; neighbours 6 O at 2.19–2.72 Å
Bi ×4 at 0.9926 0.9956 0.8202; neighbours 6 O at 2.19–2.73 Å
Bi ×2 at 0.5000 0.5167 0.5000; neighbours 6 O at 2.23–2.47 Å
P ×4 at 0.3637 0.9838 0.2679; neighbours 4 O at 1.52–1.58 Å
P ×4 at 0.3495 0.9895 0.9110; neighbours 4 O at 1.52–1.56 Å
P ×4 at 0.3449 0.0280 0.5700; neighbours 4 O at 1.51–1.56 Å
O ×4 at 0.4619 0.7642 0.9258; neighbours 1 P at 1.56 Å, 2 Bi at 2.19–2.68 Å
O ×4 at 0.5071 0.8129 0.2803; neighbours 1 P at 1.53 Å, 2 Li at 1.89–2.11 Å, 1 Bi at 2.73 Å
O ×4 at 0.4669 0.8090 0.5732; neighbours 1 P at 1.56 Å, 2 Li at 2.16–2.29 Å, 1 Bi at 2.23 Å
O ×4 at 0.7408 0.0657 0.0304; neighbours 1 P at 1.52 Å, 1 Bi at 2.30 Å
O ×4 at 0.7438 0.0101 0.6753; neighbours 1 P at 1.52 Å, 3 Li at 1.92–2.05 Å
O ×4 at 0.7934 0.9683 0.3872; neighbours 1 P at 1.51 Å, 3 Li at 1.92–2.20 Å
O ×4 at 0.2482 0.9109 0.8545; neighbours 1 P at 1.52 Å, 1 Bi at 2.29 Å
O ×4 at 0.2718 0.8840 0.2104; neighbours 1 P at 1.53 Å, 1 Bi at 2.37 Å
O ×4 at 0.7141 0.0730 0.4982; neighbours 1 P at 1.54 Å, 1 Li at 2.09 Å, 1 Bi at 2.41 Å
O ×4 at 0.5413 0.2131 0.1064; neighbours 1 P at 1.56 Å, 2 Bi at 2.20–2.72 Å
O ×4 at 0.5769 0.2591 0.7433; neighbours 1 P at 1.58 Å, 1 Li at 2.08 Å, 1 Bi at 2.19 Å
O ×4 at 0.5606 0.2545 0.4082; neighbours 1 P at 1.52 Å, 2 Li at 1.97–2.03 Å, 1 Bi at 2.47 Å
Volume 238.8 Å³ per formula unit, formation energy -45.46 eV per formula unit